# InRhO3 polymorphs (calculated, from a machine-learned potential, ±7 meV/atom)

A) Pna2_1, 54.3 Å³ per formula unit, energy above the lowest 15 meV/atom
   In: 6 O at 2.11–2.33 Å
   Rh: 6 O at 2.02–2.06 Å
   O: 2 Rh at 2.02–2.06 Å, 2 In at 2.11–2.33 Å

B) Pnma, 54.0 Å³ per formula unit, energy above the lowest 31 meV/atom
   In: 8 O at 2.13–2.85 Å
   Rh: 6 O at 2.01–2.08 Å
   O: 2 Rh at 2.01–2.08 Å, 2 to 3 In at 2.13–2.85 Å

C) P2_1/c, 53.9 Å³ per formula unit, energy above the lowest 0 meV/atom
   In: 6 to 7 O at 2.11–2.89 Å
   Rh: 6 O at 2.03–2.08 Å
   O: 2 Rh at 2.03–2.08 Å, 2 to 3 In at 2.11–2.89 Å

# InS2 polymorphs (±1.9 kJ/mol)

a) P4/nmm, 57.3 Å³ per formula unit, energy above the lowest 74.7 kJ/mol
   In: 9 S at 2.64–3.12 Å
   S: 5 In at 2.64–3.02 Å
   S: 4 In at 3.12 Å
b) C2, 66.7 Å³ per formula unit, energy above the lowest 0.0 kJ/mol
   In: 6 S at 2.52–3.33 Å
   S: 4 In at 2.52–3.33 Å
   S: 1 S at 2.09 Å, 2 In at 2.56 Å
c) P2_1/c, 64.9 Å³ per formula unit, energy above the lowest 49.3 kJ/mol
   In: 6 S at 2.50–2.66 Å
   S: 3 In at 2.50–2.66 Å